## Average voltages against K, lowest structures at 0 K (calculated, ±0.12 V)

composition without K  step           K per unit of it  voltage against K metal (V)
CoP                    CoP to KCo2P2  0 to 0.5          0.55


- FeP: step FeP to KFe2P2, K per unit of it 0 to 0.5, voltage against K metal 0.17 V
- MnP: step MnP to KMnP, K per unit of it 0 to 1, voltage against K metal 0.63 V
- NiP2: step NiP2 to K2NiP2, K per unit of it 0 to 2, voltage against K metal 0.69 V
- RuP: step RuP to KRu2P2, K per unit of it 0 to 0.5, voltage against K metal 0.52 V
- Cs2MoBr6: step Cs2MoBr6 to Cs2KMoBr6, K per unit of it 0 to 1, voltage against K metal 3.20 V
- FeBr3: step FeBr3 to KFeBr3, K per unit of it 0 to 1, voltage against K metal 3.90 V


## Average voltages against K, lowest structures at 0 K (±0.13 V)

| composition without K | step | K per unit of it | voltage against K metal (V) |
| --- | --- | --- | --- |
| CrCl3 | CrCl3 to KCrCl3 | 0 to 1 | 3.05 |
| Cs2MoCl6 | Cs2MoCl6 to Cs2KMoCl6 | 0 to 1 | 3.39 |


## Average voltages against K, lowest structures at 0 K (±0.14 V)

| composition without K | step | K per unit of it | voltage against K metal (V) |
| --- | --- | --- | --- |
| Cs2SbCl6 | Cs2SbCl6 to Cs2KSbCl6 | 0 to 1 | 3.40 |


## Average voltages against K, lowest structures at 0 K (±0.16 V)

- Zr6NCl15: step Zr6NCl15 to KZr6NCl15, K per unit of it 0 to 1, voltage against K metal 2.22 V
- MoCl4O: step MoCl4O to KMoCl4O, K per unit of it 0 to 1, voltage against K metal 4.55 V


## Average voltages against K, lowest structures at 0 K (±0.13 V)

composition without K,step,K per unit of it,voltage against K metal (V)
LiRuF6,LiRuF6 to K2LiRuF6,0 to 2,4.76
LiVF6,LiVF6 to K2LiVF6,0 to 2,4.91
MnF3,MnF3 to KMnF3,0 to 1,4.45
MnF4,MnF4 to KMnF4,0 to 1,6.13
MnF4,KMnF4 to K4Mn3F12,1 to 1.33,3.92
MnF4,K4Mn3F12 to K2MnF4,1.33 to 2,3.36
MnF6,K2MnF6 to K3MnF6,2 to 3,3.77
Mn2F7,Mn2F7 to K3Mn2F7,0 to 3,4.77